## Crystal structures (calculated, ±6 kJ/mol per atom)

### Li2AcAl
Space group Fm-3m (No. 225), 16 atoms in the conventional cell
Cell: a = 7.134 Å
Li ×8; neighbours 4 Al at 3.09 Å, 4 Ac at 3.09 Å
Ac ×4; neighbours 8 Li at 3.09 Å, 6 Al at 3.57 Å, 12 Ac at 5.04 Å
Al ×4; neighbours 8 Li at 3.09 Å, 6 Ac at 3.57 Å
Volume 90.8 Å³ per formula unit, formation energy -50 kJ/mol
Same arrangement of atoms: PmNi2Sn, Li2LaIn

---

### AcAlO3
Space group Pm-3m (No. 221), 5 atoms in the conventional cell
Cell: a = 3.835 Å
Ac ×1; neighbours 12 O at 2.71 Å
Al ×1; neighbours 6 O at 1.92 Å
O ×3; neighbours 2 Al at 1.92 Å, 4 Ac at 2.71 Å
Volume 56.4 Å³ per formula unit, formation energy -1801 kJ/mol
Same arrangement of atoms: KCaO3, LaPtO3, PrNbO3, KScO3

---

### AcEuAu2
Space group Fm-3m (No. 225), 16 atoms in the conventional cell
Cell: a = 7.567 Å
Ac ×4; neighbours 8 Au at 3.28 Å, 6 Eu at 3.78 Å, 12 Ac at 5.35 Å
Eu ×4; neighbours 8 Au at 3.28 Å, 6 Ac at 3.78 Å
Au ×8; neighbours 4 Ac at 3.28 Å, 4 Eu at 3.28 Å
Volume 108.3 Å³ per formula unit, formation energy -274 kJ/mol
Same arrangement of atoms: YbNdPt2, NaAcAu2, NdAu2Zn, PmZn2Cd

## Crystal structure (±0.07 eV per atom)

### AcAu2In
Space group Fm-3m (No. 225), 16 atoms in the conventional cell
Cell: a = 7.277 Å
Ac ×4 at 0.0000 0.5000 0.5000; neighbours 8 Au at 3.15 Å, 6 In at 3.64 Å, 12 Ac at 5.15 Å
In ×4 at 0.5000 0.5000 0.5000; neighbours 8 Au at 3.15 Å, 6 Ac at 3.64 Å
Au ×8 at 0.2500 0.7500 0.7500; neighbours 4 In at 3.15 Å, 4 Ac at 3.15 Å
Volume 96.3 Å³ per formula unit, formation energy -2.42 eV per formula unit